## Relaxed crystal structures (computed, ±5 kJ/mol per atom)

### TaMn2Ga
Space group Fm-3m (No. 225), 16 atoms in the conventional cell
Cell: a = 5.993 Å
Ta ×4 at 0.5000 0.5000 0.5000
Mn ×8 at 0.2500 0.7500 0.7500
Ga ×4 at 0.5000 0.0000 0.5000
Volume 53.8 Å³ per formula unit, formation energy -87 kJ/mol
Same arrangement of atoms: CaPrRh2, ErNbRu2, YRh2Zn

---

### KW5O13
Space group P1 (No. 1), 114 atoms in the conventional cell
Cell: a = 7.259 Å, b = 7.269 Å, c = 37.497 Å, α = 89.27 °, β = 89.78 °, γ = 60.97 °
K: neighbours 6 to 14 O at 2.73–3.54 Å
W: neighbours 4 to 6 O at 1.77–2.15 Å, 0 to 1 W at 2.37–2.48 Å
O: neighbours 2 W at 1.77–2.15 Å, 0 to 2 K at 2.73–3.54 Å
Volume 288.3 Å³ per formula unit, formation energy -3718 kJ/mol

---

### Sn2H12Cl6O7
Space group C2/c (No. 15), 108 atoms in the conventional cell
Cell: a = 12.054 Å, b = 7.336 Å, c = 17.028 Å, β = 95.01 °
Sn ×8 at 0.7764 0.8607 0.4186
H ×8 at 0.8064 0.9763 0.5701
H ×8 at 0.4627 0.2130 0.4997
H ×8 at 0.5072 0.3283 0.4273
H ×8 at 0.0702 0.9631 0.3254
H ×8 at 0.6447 0.2971 0.3524
H ×8 at 0.4494 0.6742 0.2748
Cl ×8 at 0.5837 0.9321 0.3870
Cl ×8 at 0.3081 0.2351 0.2958
Cl ×8 at 0.3363 0.6638 0.3999
O ×8 at 0.7565 0.8950 0.5372
O ×8 at 0.4451 0.3084 0.4612
O ×8 at 0.6024 0.3966 0.3720
O ×4 at 0.5000 0.5947 0.2500
Volume 375.0 Å³ per formula unit, formation energy -3128 kJ/mol

---

### MgCo5P8O28
Space group P1 (No. 1), 42 atoms in the conventional cell
Cell: a = 6.211 Å, b = 8.229 Å, c = 9.816 Å, α = 107.79 °, β = 90.44 °, γ = 93.18 °
Mg ×1 at 0.9909 0.1893 0.6899
Co ×1 at 0.3007 0.8823 0.6220
Co ×1 at 0.3378 0.8748 0.0660
Co ×1 at 0.4996 0.4983 0.0063
Co ×1 at 0.6428 0.1231 0.9431
Co ×1 at 0.7138 0.1135 0.3671
P ×1 at 0.1525 0.2018 0.0134
P ×1 at 0.1949 0.1861 0.3113
P ×1 at 0.2627 0.5513 0.7424
P ×1 at 0.4943 0.7490 0.3198
P ×1 at 0.5135 0.2600 0.6824
P ×1 at 0.7462 0.4504 0.2606
P ×1 at 0.7989 0.8154 0.6819
P ×1 at 0.8322 0.7923 0.9845
O ×1 at 0.0407 0.8531 0.0701
O ×1 at 0.0209 0.0963 0.3763
O ×1 at 0.0722 0.4321 0.7383
O ×1 at 0.0757 0.1986 0.1636
O ×1 at 0.2468 0.3764 0.0182
O ×1 at 0.2809 0.3521 0.4021
O ×1 at 0.2416 0.6804 0.6652
O ×1 at 0.3231 0.8116 0.4310
O ×1 at 0.3510 0.6433 0.8968
O ×1 at 0.3129 0.1360 0.6511
O ×1 at 0.3207 0.0643 0.9660
O ×1 at 0.4044 0.7091 0.1655
O ×1 at 0.3755 0.0588 0.2505
O ×1 at 0.4563 0.4354 0.6683
O ×1 at 0.5574 0.5744 0.3281
O ×1 at 0.6039 0.9315 0.7306
O ×1 at 0.5924 0.2967 0.8369
O ×1 at 0.6581 0.9240 0.0357
O ×1 at 0.6825 0.8799 0.3457
O ×1 at 0.6483 0.3550 0.1086
O ×1 at 0.6975 0.1919 0.5833
O ×1 at 0.7238 0.3165 0.3422
O ×1 at 0.7480 0.6526 0.5744
O ×1 at 0.7576 0.6183 0.9907
O ×1 at 0.8851 0.7861 0.8286
O ×1 at 0.9532 0.5437 0.2675
O ×1 at 0.9885 0.9314 0.6513
O ×1 at 0.9599 0.1588 0.9101
Volume 476.8 Å³ per formula unit, formation energy -8455 kJ/mol